## Relaxed crystal structure (calculated, ±0.05 eV per atom)

### Zr2PtZn
Space group P4/mmm (No. 123), 4 atoms in the conventional cell
Cell: a = 4.440 Å, c = 3.678 Å
Zr ×2 at 0.5000 0.0000 0.5000; neighbours 4 Zn at 2.88 Å, 4 Pt at 2.88 Å, 6 Zr at 3.14–3.68 Å
Zn ×1 at 0.5000 0.5000 0.0000; neighbours 8 Zr at 2.88 Å, 4 Pt at 3.14 Å
Pt ×1 at 0.0000 0.0000 0.0000; neighbours 8 Zr at 2.88 Å, 4 Zn at 3.14 Å
Volume 72.5 Å³ per formula unit, formation energy -2.40 eV per formula unit